Na3As polymorphs (calculated, from a machine-learned potential, ±3 kJ/mol)

a) P6_3cm, 98.1 Å³ per formula unit, relative energy 0.0 kJ/mol; a = 8.722 Å, c = 8.940 Å
   Na (0.000, 0.000, 0.792): 3 As at 2.91 Å, 9 Na at 3.23–3.69 Å
   Na (0.667, 0.333, 0.229): 3 As at 2.93 Å, 9 Na at 3.28–3.93 Å
   Na (0.301, 0.000, 0.582): 4 As at 2.97–3.55 Å, 8 Na at 3.07–3.69 Å
   Na (0.361, 0.000, 0.920): 4 As at 2.97–3.38 Å, 9 Na at 3.07–3.93 Å
   As (0.669, 0.000, 0.751): 11 Na at 2.91–3.55 Å
b) Fm-3m, 88.0 Å³ per formula unit, relative energy 16.7 kJ/mol; a = 7.060 Å
   Na (0.250, 0.750, 0.750): 10 Na at 3.06–3.53 Å, 4 As at 3.06 Å
   Na (0.000, 0.000, 0.500): 8 Na at 3.06 Å, 6 As at 3.53 Å
   As (0.500, 0.500, 0.000): 14 Na at 3.06–3.53 Å
c) P6_3/mmc, 98.0 Å³ per formula unit, relative energy 0.1 kJ/mol; a = 5.027 Å, c = 8.958 Å
   Na (0.333, 0.667, 0.920): 4 As at 2.96–3.28 Å, 10 Na at 3.04–4.15 Å
   Na (0.000, 0.000, 0.250): 3 As at 2.90 Å, 12 Na at 3.28–4.15 Å
   As (0.667, 0.333, 0.750): 11 Na at 2.90–3.28 Å

Relaxed crystal structures (±0.05 eV/atom)

### Na4Sr2TiAs4
Space group Cc (No. 9), 44 atoms in the conventional cell
Cell: a = 9.490 Å, b = 16.529 Å, c = 7.535 Å, β = 90.61 °
Na ×4 at 0.7951 0.2670 0.3842; neighbours 5 As at 3.09–3.44 Å, 2 Ti at 3.32–3.71 Å, 4 Na at 3.37–3.84 Å, 4 Sr at 3.86–3.92 Å
Na ×4 at 0.1995 0.0682 0.2017; neighbours 4 As at 2.90–3.26 Å, 3 Sr at 3.48–3.76 Å, 3 Na at 3.74–3.91 Å, 1 Ti at 4.00 Å
Na ×4 at 0.7970 0.0736 0.2337; neighbours 4 As at 2.91–3.23 Å, 3 Na at 3.39–4.05 Å, 3 Sr at 3.52–3.95 Å, 1 Ti at 3.76 Å
Na ×4 at 0.5059 0.3599 0.2204; neighbours 4 As at 2.94–3.27 Å, 4 Na at 3.37–4.05 Å, 2 Sr at 3.51–3.75 Å, 1 Ti at 3.80 Å
Sr ×4 at 0.2068 0.2617 0.3874; neighbours 6 As at 3.14–3.62 Å, 2 Ti at 3.33–3.68 Å, 7 Na at 3.49–3.92 Å, 1 Sr at 4.03 Å
Sr ×4 at 0.9942 0.4724 0.3840; neighbours 6 As at 3.11–3.55 Å, 2 Ti at 3.34–3.72 Å, 5 Na at 3.48–3.95 Å, 3 Sr at 3.88–4.03 Å
Ti ×4 at 0.5055 0.1678 0.4977; neighbours 4 As at 2.45–2.51 Å, 5 Na at 3.32–4.00 Å, 4 Sr at 3.33–3.72 Å
As ×4 at 0.2135 0.4068 0.1114; neighbours 1 Ti at 2.47 Å, 4 Na at 2.98–3.44 Å, 3 Sr at 3.13–3.34 Å
As ×4 at 0.7863 0.4051 0.0924; neighbours 1 Ti at 2.51 Å, 4 Na at 2.94–3.17 Å, 3 Sr at 3.14–3.24 Å
As ×4 at 0.9975 0.1918 0.1003; neighbours 1 Ti at 2.45 Å, 5 Na at 2.90–3.34 Å, 2 Sr at 3.14–3.27 Å
As ×4 at 0.4989 0.1637 0.1691; neighbours 1 Ti at 2.48 Å, 4 Na at 3.09–3.27 Å, 4 Sr at 3.11–3.62 Å
Volume 295.5 Å³ per formula unit, formation energy -0.910 eV/atom

---

### Na2AsTe2
Space group P2_12_12_1 (No. 19), 40 atoms in the conventional cell
Cell: a = 8.645 Å, b = 9.713 Å, c = 13.822 Å
Na ×4 at 0.5885 0.8611 0.1298; neighbours 6 Te at 3.11–3.50 Å, 4 Na at 3.71–4.11 Å
Na ×4 at 0.9270 0.6270 0.1235; neighbours 6 Te at 3.16–3.34 Å, 5 Na at 3.71–3.98 Å
Na ×4 at 0.7717 0.2542 0.1914; neighbours 6 Te at 3.16–3.75 Å, 4 Na at 3.85–4.11 Å
Na ×4 at 0.3237 0.4392 0.0622; neighbours 2 As at 3.02–3.04 Å, 5 Te at 3.11–3.80 Å, 3 Na at 3.87–4.00 Å
Te ×4 at 0.7356 0.2549 0.4328; neighbours 1 As at 2.57 Å, 6 Na at 3.11–3.35 Å
Te ×4 at 0.6045 0.5414 0.2133; neighbours 1 As at 2.58 Å, 5 Na at 3.16–3.35 Å
Te ×4 at 0.5159 0.6566 0.4999; neighbours 1 As at 2.60 Å, 6 Na at 3.19–3.75 Å
Te ×4 at 0.0831 0.4493 0.2920; neighbours 1 As at 2.60 Å, 6 Na at 3.16–3.80 Å
As ×4 at 0.9001 0.4754 0.4399; neighbours 1 As at 2.48 Å, 2 Te at 2.57–2.60 Å, 1 Na at 3.04 Å
As ×4 at 0.7267 0.6487 0.3656; neighbours 1 As at 2.48 Å, 2 Te at 2.58–2.60 Å, 1 Na at 3.02 Å
Volume 145.1 Å³ per formula unit, formation energy -0.671 eV/atom

NaZr2As3O12
Space group R-3c (No. 167), 108 atoms in the conventional cell
Cell: a = 9.162 Å, c = 22.921 Å
Na ×6; neighbours 6 O at 2.48 Å
Zr ×12; neighbours 6 O at 2.03–2.10 Å
As ×18; neighbours 4 O at 1.67 Å
O ×36; neighbours 1 As at 1.67 Å, 1 Zr at 2.03 Å
O ×36; neighbours 1 As at 1.67 Å, 1 Zr at 2.10 Å, 1 Na at 2.48 Å
Volume 277.7 Å³ per formula unit, formation energy -2.372 eV/atom

Na3AsSe3
Space group P2_13 (No. 198), 28 atoms in the conventional cell
Cell: a = 8.820 Å
Na ×4; neighbours 6 Se at 2.93–3.11 Å
Na ×4; neighbours 6 Se at 2.95–3.12 Å
Na ×4; neighbours 6 Se at 3.06–3.24 Å
As ×4; neighbours 3 Se at 2.40 Å
Se ×12; neighbours 1 As at 2.40 Å, 6 Na at 2.93–3.24 Å
Volume 171.6 Å³ per formula unit, formation energy -0.948 eV/atom

NaAsSe2
Space group Pm (No. 6), 4 atoms in the conventional cell
Cell: a = 4.351 Å, b = 3.784 Å, c = 6.000 Å, β = 96.08 °
Na ×1; neighbours 6 Se at 2.89–3.05 Å
As ×1; neighbours 3 Se at 2.32–2.53 Å
Se ×1; neighbours 2 As at 2.53 Å, 2 Na at 2.96–3.05 Å
Se ×1; neighbours 1 As at 2.32 Å, 4 Na at 2.89 Å
Volume 98.2 Å³ per formula unit, formation energy -0.614 eV/atom

Na2Zn3SiAs4
Space group Cm (No. 8), 20 atoms in the conventional cell
Cell: a = 16.275 Å, b = 4.043 Å, c = 7.037 Å, β = 115.60 °
Na ×2; neighbours 6 As at 2.90–3.17 Å, 3 Zn at 3.42–3.46 Å, 6 Na at 3.97–4.15 Å
Na ×2; neighbours 6 As at 2.95–3.19 Å, 3 Zn at 3.39–3.42 Å, 6 Na at 3.97–4.15 Å
Zn ×2; neighbours 4 As at 2.52–2.65 Å, 3 Zn at 2.87–2.95 Å
Zn ×2; neighbours 4 As at 2.38–2.82 Å, 1 Zn at 2.95 Å, 3 Na at 3.39–3.42 Å
Zn ×2; neighbours 4 As at 2.40–2.81 Å, 2 Zn at 2.87 Å, 3 Na at 3.42–3.46 Å
Si ×2; neighbours 4 As at 2.37–2.50 Å
As ×2; neighbours 4 Zn at 2.38–2.59 Å, 3 Na at 2.90–2.95 Å
As ×2; neighbours 1 Si at 2.37 Å, 3 Zn at 2.44–2.47 Å, 3 Na at 3.11–3.19 Å
As ×2; neighbours 1 Si at 2.38 Å, 3 Zn at 2.52–2.81 Å, 3 Na at 3.04–3.09 Å
As ×2; neighbours 2 Si at 2.50 Å, 2 Zn at 2.65–2.82 Å, 3 Na at 3.09–3.17 Å
Volume 208.8 Å³ per formula unit, formation energy -0.380 eV/atom